Relaxed crystal structure (calculated, machine-learned potential, ±0.7 kcal/mol per atom)

MgV4O8
Space group P1 (No. 1), 13 atoms in the conventional cell
Cell: a = 5.004 Å, b = 5.329 Å, c = 5.666 Å, α = 86.64 °, β = 70.87 °, γ = 87.77 °
Mg ×1 at 0.9444 0.0178 0.7502; neighbours 5 O at 1.94–2.07 Å
V ×1 at 0.0755 0.0406 0.2145; neighbours 5 O at 1.86–2.05 Å, 2 V at 2.86 Å
V ×1 at 0.0057 0.5209 0.9874; neighbours 6 O at 1.95–2.05 Å, 1 V at 2.86 Å
V ×1 at 0.4912 0.2829 0.3662; neighbours 6 O at 1.81–2.03 Å, 1 V at 2.87 Å
V ×1 at 0.5366 0.7383 0.6129; neighbours 6 O at 1.73–2.09 Å
O ×1 at 0.2946 0.9689 0.4475; neighbours 3 V at 1.93–2.08 Å, 1 Mg at 2.03 Å
O ×1 at 0.3002 0.4370 0.6510; neighbours 3 V at 1.81–2.05 Å
O ×1 at 0.2460 0.3516 0.1665; neighbours 3 V at 1.86–1.97 Å
O ×1 at 0.2000 0.8401 0.9251; neighbours 3 V at 1.92–2.09 Å, 1 Mg at 2.04 Å
O ×1 at 0.7982 0.2053 0.0507; neighbours 1 Mg at 1.94 Å, 3 V at 1.96–2.05 Å
O ×1 at 0.7567 0.6723 0.7893; neighbours 2 V at 1.73–2.05 Å, 1 Mg at 2.07 Å
O ×1 at 0.7441 0.0727 0.5062; neighbours 3 V at 1.93–2.06 Å, 1 Mg at 1.96 Å
O ×1 at 0.7194 0.6016 0.3076; neighbours 3 V at 1.85–2.03 Å
Volume 142.4 Å³ per formula unit, formation energy -761 kcal/mol